## Relaxed crystal structure (calculated, ±0.03 eV per atom)

### K2BiF5
Space group Pnma (No. 62), 32 atoms in the conventional cell
Cell: a = 11.117 Å, b = 7.509 Å, c = 6.550 Å
K ×8 at 0.6683 0.0026 0.9881
Bi ×4 at 0.0459 0.2500 0.0712
F ×4 at 0.7816 0.7500 0.7713
F ×8 at 0.9041 0.4634 0.8797
F ×4 at 0.6734 0.2500 0.6818
F ×4 at 0.5056 0.7500 0.9062
Volume 136.7 Å³ per formula unit, formation energy -21.80 eV per formula unit